Mixtures of solids and their lowest-energy products at 0 K (calculated, from a machine-learned potential)

SiTe2 + 2 Ba ⟶ Si + 2 BaTe
Formation energies (eV): SiTe2 0.08; Ba 0.00; Si 0.00; BaTe -4.20.
ΔE = 1×(0.00) + 2×(-4.20) − 1×(0.08) − 2×(0.00) = -8.48 ± 0.19 eV

SbF3 + BF3: no products of lower energy found

TmCl3 + UCl6: no products of lower energy found

* * *

FeCl3 + NdCl3: no products of lower energy found
BeSe + Sc2Se3: no products of lower energy found
Ho2Se3 + Cr: no products of lower energy found

* * *

21 UO3 + 21 Y2O3 → O2 + Y6UO12 + 4 Y9U5O28   -2600 ± 80 kJ/mol
PrF3 + Sc: no products of lower energy found
Cs2Se + Gd → 2 Cs + GdSe   -23 ± 15 kJ/mol
LaN + Mn3N2: no products of lower energy found
NdBr3 + Hg: no products of lower energy found
SnSe2 + FeSe → FeSe2 + SnSe   -37 ± 14 kJ/mol

* * *

InF3 + Dy -> In + DyF3   -6.62 ± 0.1 eV
6 PI3 + 4 TcI4 -> 17 I2 + 2 Tc2P3   -1.98 ± 0.8 eV
CaSe + Pb: no products of lower energy found

* * *

Si3N4 + TbN: no products of lower energy found
Pm2S3 + Li2S: no products of lower energy found

* * *

AuCl3 + Dy → Au + DyCl3   -213 ± 2 kcal/mol
3 IrF3 + 2 U → 3 Ir + U2F9   -577 ± 6 kcal/mol
GaBr3 + Ag: no products of lower energy found
MgCl2 + Mo: no products of lower energy found
GeCl4 + CCl3: no products of lower energy found
Mg3N2 + 2 Nd → 3 Mg + 2 NdN   -41 ± 14 kcal/mol
Dy2Te3 + 2 Sc → 2 DyTe + Sc2Te   -18 ± 6 kcal/mol
SrF2 + TbF3: no products of lower energy found
SnS2 + 2 Ca → Sn + 2 CaS   -192 ± 4 kcal/mol
Ga2Se3 + 7 Pd → 2 Pd2Ga + 3 PdSe   -70 ± 11 kcal/mol